Crystal structures of Mg14HfCr (calculated, from a machine-learned potential, ±10 kJ/mol)

a) P-6m2, 350.4 Å³ per formula unit, relative energy 10.0 kJ/mol
   Hf: 12 Mg at 3.10–3.17 Å
   Mg: 10 to 12 Mg at 3.07–3.27 Å, 0 to 2 Cr at 3.06–3.17 Å, 0 to 2 Hf at 3.10–3.17 Å
   Cr: 12 Mg at 3.06–3.17 Å

b) Amm2, 349.7 Å³ per formula unit, relative energy 0.0 kJ/mol
   Hf: 10 Mg at 3.07–3.20 Å, 2 Cr at 3.13 Å
   Mg: 8 to 12 Mg at 3.05–3.23 Å, 0 to 2 Cr at 3.01–3.25 Å, 0 to 2 Hf at 3.07–3.20 Å
   Cr: 10 Mg at 3.01–3.25 Å, 2 Hf at 3.13 Å